Relaxed crystal structures (calculated, machine-learned potential, ±0.03 eV/atom)

### AgSm3SiS7
Space group P6_3 (No. 173), 24 atoms in the conventional cell
Cell: a = 10.097 Å, c = 5.661 Å
Sm ×6 at 0.3598 0.2356 0.7460; neighbours 8 S at 2.81–3.03 Å
Si ×2 at 0.6667 0.3333 0.1583; neighbours 4 S at 2.09–2.13 Å
Ag ×2 at 0.0000 0.0000 0.8314; neighbours 3 S at 2.44 Å
S ×2 at 0.6667 0.3333 0.5282; neighbours 1 Si at 2.09 Å, 3 Sm at 3.01 Å
S ×6 at 0.5228 0.1121 0.0102; neighbours 1 Si at 2.13 Å, 3 Sm at 2.81–2.99 Å
S ×6 at 0.2707 0.1776 0.2632; neighbours 1 Ag at 2.44 Å, 4 Sm at 2.85–3.03 Å
Volume 249.9 Å³ per formula unit, formation energy -1.757 eV/atom
Same arrangement of atoms: CuSm3SiSe7, AgLa3SnS7, CuPr3SiSe7, CuSm3GeS7

### Ag2ZnSiS4
Space group Pc (No. 7), 16 atoms in the conventional cell
Cell: a = 6.396 Å, b = 6.537 Å, c = 10.114 Å, β = 128.77 °
Zn ×2 at 0.5985 0.6860 0.3205; neighbours 4 S at 2.32–2.36 Å
Si ×2 at 0.3550 0.8161 0.5741; neighbours 4 S at 2.12 Å
Ag ×2 at 0.0920 0.6801 0.8276; neighbours 4 S at 2.50–2.57 Å
Ag ×2 at 0.8586 0.8469 0.0786; neighbours 4 S at 2.54–2.60 Å
S ×2 at 0.4697 0.8749 0.0855; neighbours 1 Si at 2.13 Å, 1 Zn at 2.32 Å, 2 Ag at 2.52 Å
S ×2 at 0.2646 0.6836 0.3522; neighbours 1 Si at 2.12 Å, 1 Zn at 2.35 Å, 2 Ag at 2.56 Å
S ×2 at 0.0113 0.8000 0.5617; neighbours 1 Si at 2.12 Å, 1 Zn at 2.33 Å, 2 Ag at 2.52–2.55 Å
S ×2 at 0.6735 0.6604 0.7978; neighbours 1 Si at 2.13 Å, 1 Zn at 2.36 Å, 2 Ag at 2.50–2.60 Å
Volume 164.9 Å³ per formula unit, formation energy -0.646 eV/atom

### AgSmS2
Space group P4_32_12 (No. 96), 32 atoms in the conventional cell
Cell: a = 7.723 Å, c = 12.441 Å
Sm ×8 at 0.2500 0.4985 0.6273; neighbours 6 S at 2.76–2.80 Å
Ag ×8 at 0.9752 0.2712 0.4333; neighbours 4 S at 2.50–2.93 Å
S ×8 at 0.5265 0.7766 0.0956; neighbours 2 Ag at 2.50–2.75 Å, 3 Sm at 2.76–2.79 Å
S ×8 at 0.9753 0.2261 0.1012; neighbours 2 Ag at 2.50–2.93 Å, 3 Sm at 2.77–2.80 Å
Volume 92.8 Å³ per formula unit, formation energy -1.524 eV/atom
Same arrangement of atoms: AgGdS2, AgDyS2

### AgSm5S8
Space group I-4 (No. 82), 28 atoms in the conventional cell
Cell: a = 8.360 Å, c = 8.425 Å
Sm ×8 at 0.8685 0.7513 0.8820; neighbours 8 S at 2.77–3.07 Å
Sm ×2 at 0.5000 0.5000 0.0000; neighbours 8 S at 2.78–2.98 Å
Ag ×2 at 0.0000 0.5000 0.2500; neighbours 8 S at 2.79–3.13 Å
S ×8 at 0.5701 0.6778 0.7021; neighbours 5 Sm at 2.78–3.07 Å, 1 Ag at 2.79 Å
S ×8 at 0.8174 0.4236 0.9345; neighbours 5 Sm at 2.77–3.04 Å, 1 Ag at 3.13 Å
Volume 294.4 Å³ per formula unit, formation energy -2.133 eV/atom
Same arrangement of atoms: CsNd5Se8, AgPr5S8

### Ag5Sn6S16
Space group C222_1 (No. 20), 108 atoms in the conventional cell
Cell: a = 14.813 Å, b = 14.940 Å, c = 10.444 Å
Ag ×4 at 0.3824 0.0000 0.5000; neighbours 6 S at 2.57–2.71 Å
Ag ×4 at 0.3760 0.0000 0.0000; neighbours 6 S at 2.67–2.73 Å
Ag ×8 at 0.6239 0.7444 0.9992; neighbours 6 S at 2.55–2.73 Å
Ag ×4 at 0.5000 0.6214 0.7500; neighbours 6 S at 2.60–2.61 Å
Sn ×8 at 0.2494 0.1221 0.7526; neighbours 6 S at 2.53–2.63 Å
Sn ×8 at 0.6271 0.7481 0.5001; neighbours 6 S at 2.54–2.58 Å
Sn ×4 at 0.5000 0.8697 0.2500; neighbours 6 S at 2.54–2.58 Å
Sn ×4 at 0.1245 0.0000 0.5000; neighbours 6 S at 2.52–2.61 Å
S ×8 at 0.3783 0.0104 0.7451; neighbours 2 Sn at 2.54 Å, 2 Ag at 2.57–2.67 Å
S ×8 at 0.2523 0.1310 0.9943; neighbours 2 Sn at 2.53 Å, 2 Ag at 2.55–2.68 Å
S ×8 at 0.6276 0.7422 0.7428; neighbours 2 Sn at 2.54 Å, 2 Ag at 2.61–2.68 Å
S ×8 at 0.2485 0.1241 0.5026; neighbours 3 Sn at 2.58–2.61 Å, 2 Ag at 2.71 Å
S ×8 at 0.6270 0.7517 0.2535; neighbours 3 Sn at 2.58–2.63 Å, 1 Ag at 2.66 Å
S ×8 at 0.5012 0.8637 0.4932; neighbours 2 Sn at 2.54 Å, 3 Ag at 2.57–2.73 Å
S ×8 at 0.1282 0.0031 0.7434; neighbours 2 Sn at 2.53 Å, 1 Ag at 2.60 Å
S ×8 at 0.5088 0.6240 0.5011; neighbours 2 Sn at 2.52–2.55 Å, 2 Ag at 2.60–2.66 Å
Volume 577.8 Å³ per formula unit, formation energy -0.293 eV/atom

### Ag2ZnSnS4
Space group I-42m (No. 121), 16 atoms in the conventional cell
Cell: a = 5.445 Å, c = 12.163 Å
Zn ×2 at 0.0000 0.0000 0.0000; neighbours 4 S at 2.35 Å
Ag ×4 at 0.0000 0.5000 0.7500; neighbours 4 S at 2.54 Å
Sn ×2 at 0.5000 0.5000 0.0000; neighbours 4 S at 2.40 Å
S ×8 at 0.7538 0.7538 0.8857; neighbours 1 Zn at 2.35 Å, 1 Sn at 2.40 Å, 2 Ag at 2.54 Å
Volume 180.3 Å³ per formula unit, formation energy -0.499 eV/atom
Same arrangement of atoms: Ag2ZnSnSe4

### AgTa2S4
Space group P-3m1 (No. 164), 7 atoms in the conventional cell
Cell: a = 3.337 Å, c = 12.886 Å
Ta ×2 at 0.0000 0.0000 0.2253; neighbours 6 S at 2.45–2.49 Å
Ag ×1 at 0.0000 0.0000 0.5000; neighbours 6 S at 2.75 Å
S ×2 at 0.6667 0.3333 0.3477; neighbours 3 Ta at 2.49 Å, 3 Ag at 2.75 Å
S ×2 at 0.3333 0.6667 0.8923; neighbours 3 Ta at 2.45 Å
Volume 124.2 Å³ per formula unit, formation energy -1.002 eV/atom
Same arrangement of atoms: LiTa2S4

### AgTaS3
Space group Cmcm (No. 63), 20 atoms in the conventional cell
Cell: a = 3.367 Å, b = 14.056 Å, c = 7.725 Å
Ta ×4 at 0.0000 0.2624 0.7500; neighbours 8 S at 2.52–2.63 Å
Ag ×4 at 0.5000 0.5000 0.5000; neighbours 6 S at 2.42–3.01 Å
S ×8 at 0.5000 0.1729 0.9303; neighbours 3 Ta at 2.52–2.63 Å, 2 Ag at 3.01 Å
S ×4 at 0.5000 0.3961 0.7500; neighbours 2 Ag at 2.42 Å, 2 Ta at 2.52 Å
Volume 91.4 Å³ per formula unit, formation energy -0.800 eV/atom